## Relaxed crystal structure (computed, from a machine-learned potential, ±0.7 kcal/mol per atom)

### NaLa2Ta2P5SO24
Space group P1 (No. 1), 105 atoms in the conventional cell
Cell: a = 8.723 Å, b = 8.737 Å, c = 23.879 Å, α = 89.61 °, β = 89.27 °, γ = 60.57 °
Na: neighbours 5 O at 2.20–2.83 Å
La: neighbours 6 to 8 O at 2.30–2.74 Å
Ta: neighbours 6 O at 1.88–2.19 Å
P: neighbours 4 O at 1.48–1.59 Å
S: neighbours 4 O at 1.44–1.51 Å
O: neighbours 0 to 1 P at 1.48–1.59 Å, 0 to 1 Ta at 1.88–2.19 Å, 0 to 1 S at 1.44–1.51 Å, 0 to 1 Na at 2.20–2.83 Å, 0 to 2 La at 2.30–2.74 Å
Volume 528.3 Å³ per formula unit, formation energy -2234 kcal/mol